## Crystal structures (computed, from a machine-learned potential, ±3 kJ/mol per atom)

TiN3Cl3
Space group P-1 (No. 2), 14 atoms in the conventional cell
Cell: a = 5.757 Å, b = 6.523 Å, c = 7.439 Å, α = 87.95 °, β = 82.93 °, γ = 79.26 °
Ti ×2; neighbours 2 N at 2.05–2.13 Å, 4 Cl at 2.18–2.59 Å
N ×2; neighbours 1 N at 1.24 Å, 2 Ti at 2.05–2.13 Å
N ×2; neighbours 2 N at 1.13–1.24 Å
N ×2; neighbours 1 N at 1.13 Å
Cl ×2; neighbours 1 Ti at 2.18 Å
Cl ×2; neighbours 2 Ti at 2.35–2.59 Å
Cl ×2; neighbours 1 Ti at 2.21 Å
Volume 136.2 Å³ per formula unit, formation energy -477 kJ/mol

---

CaSnS3
Space group P-6m2 (No. 187), 5 atoms in the conventional cell
Cell: a = 4.381 Å, c = 7.676 Å
Ca ×1; neighbours 6 S at 2.90 Å
Sn ×1; neighbours 5 S at 2.41–2.53 Å
S ×2; neighbours 1 Sn at 2.41 Å, 3 Ca at 2.90 Å
S ×1; neighbours 3 Sn at 2.53 Å
Volume 127.6 Å³ per formula unit, formation energy -494 kJ/mol

---

Pd3SmS4
Space group Pm-3n (No. 223), 16 atoms in the conventional cell
Cell: a = 6.637 Å
Sm ×2; neighbours 8 S at 2.87 Å
Pd ×6; neighbours 4 S at 2.35 Å
S ×8; neighbours 3 Pd at 2.35 Å, 2 Sm at 2.87 Å
Volume 146.2 Å³ per formula unit, formation energy -812 kJ/mol
Same arrangement of atoms: Pd3HoS4, CdPt3O4, CaPd3O4, CaPt3O4


## Crystal structure (±0.03 eV per atom)

Ba3HfTa4O15
Space group Pc (No. 7), 46 atoms in the conventional cell
Cell: a = 3.988 Å, b = 12.657 Å, c = 12.665 Å, β = 90.11 °
Ba ×2 at 0.6229 0.0694 0.1665; neighbours 14 O at 2.70–3.52 Å
Ba ×2 at 0.6236 0.4362 0.8467; neighbours 12 O at 2.80–3.49 Å
Ba ×2 at 0.6142 0.2489 0.5030; neighbours 12 O at 2.72–2.92 Å
Hf ×2 at 0.1206 0.1728 0.7190; neighbours 6 O at 2.01–2.17 Å
Ta ×2 at 0.1047 0.3225 0.2871; neighbours 6 O at 1.94–2.06 Å
Ta ×2 at 0.1045 0.4619 0.5806; neighbours 6 O at 1.91–2.10 Å
Ta ×2 at 0.1039 0.0370 0.4245; neighbours 6 O at 1.93–2.07 Å
Ta ×2 at 0.1564 0.2518 0.9993; neighbours 6 O at 1.87–2.12 Å
O ×2 at 0.1188 0.9047 0.5001; neighbours 2 Ta at 1.93–1.99 Å, 2 Ba at 2.91–2.93 Å
O ×2 at 0.1228 0.5948 0.4997; neighbours 2 Ta at 1.95–1.97 Å, 2 Ba at 2.80 Å
O ×2 at 0.1188 0.2678 0.8480; neighbours 1 Ta at 1.93 Å, 1 Hf at 2.03 Å, 2 Ba at 2.91–2.93 Å
O ×2 at 0.1195 0.2423 0.1571; neighbours 2 Ta at 1.94–2.01 Å, 2 Ba at 2.96–2.97 Å
O ×2 at 0.6253 0.2488 0.0034; neighbours 2 Ta at 1.87–2.12 Å, 2 Ba at 3.07–3.09 Å
O ×2 at 0.6208 0.1623 0.6997; neighbours 2 Hf at 2.01 Å, 2 Ba at 2.72–2.96 Å
O ×2 at 0.6204 0.3319 0.2927; neighbours 2 Ta at 1.94–2.06 Å, 2 Ba at 2.86–3.01 Å
O ×2 at 0.6209 0.4598 0.5722; neighbours 2 Ta at 1.93–2.06 Å, 3 Ba at 2.81–3.49 Å
O ×2 at 0.6194 0.0459 0.4178; neighbours 2 Ta at 1.94–2.06 Å, 3 Ba at 2.79–3.47 Å
O ×2 at 0.1201 0.1069 0.5607; neighbours 1 Ta at 1.94 Å, 1 Hf at 2.17 Å, 4 Ba at 2.77–3.28 Å
O ×2 at 0.1214 0.3972 0.4283; neighbours 2 Ta at 2.02–2.10 Å, 4 Ba at 2.88–3.09 Å
O ×2 at 0.1221 0.3209 0.6352; neighbours 1 Ta at 1.91 Å, 1 Hf at 2.15 Å, 2 Ba at 2.74–2.78 Å
O ×2 at 0.1195 0.1880 0.3611; neighbours 2 Ta at 1.94–2.07 Å, 4 Ba at 2.78–3.52 Å
O ×2 at 0.1222 0.9797 0.2795; neighbours 1 Ta at 1.98 Å, 1 Hf at 2.08 Å, 2 Ba at 2.70 Å
O ×2 at 0.1221 0.5313 0.7180; neighbours 2 Ta at 1.95–2.05 Å, 2 Ba at 2.84 Å
Volume 319.7 Å³ per formula unit, formation energy -77.84 eV per formula unit